Crystal structures (calculated, from a machine-learned potential, ±5 kJ/mol per atom)

KCu3GeSe4
Space group P-43m (No. 215), 9 atoms in the conventional cell
Cell: a = 6.131 Å
K ×1 at 0.5000 0.5000 0.5000; neighbours 4 Se at 2.99 Å
Cu ×3 at 0.0000 0.5000 0.0000; neighbours 4 Se at 2.56 Å
Ge ×1 at 0.0000 0.0000 0.0000; neighbours 4 Se at 2.32 Å
Se ×4 at 0.2181 0.2181 0.2181; neighbours 1 Ge at 2.32 Å, 3 Cu at 2.56 Å, 1 K at 2.99 Å
Volume 230.4 Å³ per formula unit, formation energy -328 kJ/mol
Same arrangement of atoms: BaCu3ScSe4, SrCoCu3Se4, Cu3PbVSe4, RbCu3SnSe4

---

LaCuGe2
Space group Cmcm (No. 63), 16 atoms in the conventional cell
Cell: a = 4.327 Å, b = 17.312 Å, c = 4.201 Å
La ×4 at 0.0000 0.1049 0.7500; neighbours 10 Ge at 3.22–3.33 Å, 5 Cu at 3.27–3.77 Å, 6 La at 4.20–4.33 Å
Cu ×4 at 0.0000 0.3227 0.7500; neighbours 5 Ge at 2.38–2.49 Å, 5 La at 3.27–3.77 Å
Ge ×4 at 0.0000 0.4604 0.7500; neighbours 1 Cu at 2.38 Å, 2 Ge at 2.51 Å, 6 La at 3.22–3.31 Å
Ge ×4 at 0.5000 0.2515 0.7500; neighbours 4 Cu at 2.46–2.49 Å, 4 La at 3.25–3.33 Å
Volume 78.7 Å³ per formula unit, formation energy -268 kJ/mol

---

La5CuGe3
Space group P6_3/mcm (No. 193), 18 atoms in the conventional cell
Cell: a = 9.190 Å, c = 6.728 Å
La ×6 at 0.0000 0.7286 0.7500; neighbours 2 Cu at 3.01 Å, 5 Ge at 3.11–3.51 Å, 10 La at 3.78–4.32 Å
La ×4 at 0.6667 0.3333 0.5000; neighbours 6 Ge at 3.33 Å, 8 La at 3.36–3.78 Å
Cu ×2 at 0.0000 0.0000 0.5000; neighbours 6 La at 3.01 Å
Ge ×6 at 0.0000 0.3794 0.7500; neighbours 9 La at 3.11–3.51 Å
Volume 246.1 Å³ per formula unit, formation energy -565 kJ/mol
Same arrangement of atoms: Ca5CuPb3, Nb5BGe3, Ti5Si3C, Y5Si3C